Relaxed crystal structures (calculated, ±3 kJ/mol per atom)

### Nb2Se9
Space group P-1 (No. 2), 22 atoms in the conventional cell
Cell: a = 8.161 Å, b = 8.275 Å, c = 8.375 Å, α = 98.85 °, β = 93.99 °, γ = 91.77 °
Nb ×2; neighbours 8 Se at 2.62–2.72 Å, 1 Nb at 2.89 Å
Nb ×2; neighbours 8 Se at 2.62–2.72 Å, 1 Nb at 2.88 Å
Se ×2; neighbours 2 Se at 2.36–2.64 Å, 1 Nb at 2.63 Å
Se ×2; neighbours 1 Se at 2.32 Å, 2 Nb at 2.63 Å
Se ×2; neighbours 1 Se at 2.36 Å, 2 Nb at 2.71 Å
Se ×2; neighbours 1 Se at 2.32 Å, 2 Nb at 2.63 Å
Se ×2; neighbours 2 Se at 2.64 Å, 2 Nb at 2.67 Å
Se ×2; neighbours 1 Se at 2.32 Å, 2 Nb at 2.62 Å
Se ×2; neighbours 1 Se at 2.32 Å, 2 Nb at 2.62 Å
Se ×2; neighbours 1 Se at 2.36 Å, 2 Nb at 2.71 Å
Se ×2; neighbours 2 Se at 2.36–2.65 Å, 1 Nb at 2.63 Å
Volume 278.5 Å³ per formula unit, formation energy -622 kJ/mol

### NbSe2
Space group P6_3/mmc (No. 194), 6 atoms in the conventional cell
Cell: a = 3.435 Å, c = 12.720 Å
Nb ×2; neighbours 6 Se at 2.59 Å
Se ×4; neighbours 3 Nb at 2.59 Å
Volume 65.0 Å³ per formula unit, formation energy -278 kJ/mol
Same arrangement of atoms: TiS2, TaSe2, VS2, WSe2

### NbSe2
Space group P-6m2 (No. 187), 12 atoms in the conventional cell
Cell: a = 3.447 Å, c = 24.796 Å
Nb ×1; neighbours 6 Se at 2.59 Å
Nb ×1; neighbours 6 Se at 2.59 Å
Nb ×2; neighbours 6 Se at 2.59 Å
Se ×2; neighbours 3 Nb at 2.59 Å
Se ×2; neighbours 3 Nb at 2.59 Å
Se ×2; neighbours 3 Nb at 2.59 Å
Se ×2; neighbours 3 Nb at 2.59 Å
Volume 63.8 Å³ per formula unit, formation energy -276 kJ/mol

### NbSe2
Space group P6_3/mmc (No. 194), 12 atoms in the conventional cell
Cell: a = 3.449 Å, c = 24.752 Å
Nb ×2; neighbours 6 Se at 2.59 Å
Nb ×2; neighbours 6 Se at 2.59 Å
Se ×4; neighbours 3 Nb at 2.59 Å
Se ×4; neighbours 3 Nb at 2.59 Å
Volume 63.7 Å³ per formula unit, formation energy -276 kJ/mol
Same arrangement of atoms: TaSe2


NbSe2
Space group Amm2 (No. 38), 24 atoms in the conventional cell
Cell: a = 25.061 Å, b = 3.445 Å, c = 5.969 Å
Nb ×2 at 0.0000 0.0000 0.6958; neighbours 6 Se at 2.59 Å
Nb ×4 at 0.7477 0.5000 0.5288; neighbours 6 Se at 2.59 Å
Nb ×2 at 0.5000 0.5000 0.8576; neighbours 6 Se at 2.59 Å
Se ×4 at 0.9336 0.5000 0.5291; neighbours 3 Nb at 2.59 Å
Se ×4 at 0.8141 0.0000 0.6956; neighbours 3 Nb at 2.59 Å
Se ×4 at 0.6816 0.5000 0.8621; neighbours 3 Nb at 2.59 Å
Se ×4 at 0.5663 0.0000 0.6909; neighbours 3 Nb at 2.59 Å
Volume 64.4 Å³ per formula unit, formation energy -275 kJ/mol

NbSe3
Space group P1 (No. 1), 24 atoms in the conventional cell
Cell: a = 3.394 Å, b = 12.892 Å, c = 13.971 Å, α = 114.87 °, β = 96.22 °, γ = 92.39 °
Nb ×1 at 0.5501 0.7054 0.4356; neighbours 7 Se at 2.43–2.91 Å
Nb ×1 at 0.4335 0.2968 0.5646; neighbours 7 Se at 2.43–2.93 Å
Nb ×1 at 0.8265 0.1892 0.0884; neighbours 7 Se at 2.46–3.07 Å
Nb ×1 at 0.2237 0.8124 0.9321; neighbours 8 Se at 2.59–2.87 Å
Nb ×1 at 0.2053 0.3993 0.9459; neighbours 6 Se at 2.58–2.74 Å
Nb ×1 at 0.7826 0.6058 0.0552; neighbours 6 Se at 2.57–2.76 Å
Se ×1 at 0.3651 0.3012 0.2339; neighbours 2 Nb at 2.46–2.66 Å
Se ×1 at 0.6411 0.7109 0.7736; neighbours 1 Se at 2.34 Å, 2 Nb at 2.63–2.65 Å
Se ×1 at 0.1137 0.7802 0.5917; neighbours 2 Nb at 2.55–2.63 Å, 1 Se at 2.74 Å
Se ×1 at 0.8647 0.2171 0.4082; neighbours 2 Nb at 2.57–2.63 Å, 1 Se at 2.70 Å
Se ×1 at 0.1641 0.8735 0.4495; neighbours 2 Se at 2.48–2.74 Å, 2 Nb at 2.53–2.87 Å
Se ×1 at 0.8337 0.1317 0.5539; neighbours 2 Se at 2.51–2.70 Å, 2 Nb at 2.53–2.83 Å
Se ×1 at 0.3093 0.0352 0.0890; neighbours 3 Nb at 2.60–2.76 Å
Se ×1 at 0.7041 0.9115 0.8528; neighbours 1 Se at 2.34 Å, 2 Nb at 2.63 Å
Se ×1 at 0.2182 0.1869 0.9417; neighbours 3 Nb at 2.55–2.74 Å
Se ×1 at 0.7922 0.8202 0.0765; neighbours 3 Nb at 2.59–2.65 Å
Se ×1 at 0.0479 0.5423 0.3605; neighbours 2 Nb at 2.43–2.68 Å
Se ×1 at 0.9296 0.4622 0.6357; neighbours 2 Nb at 2.43–2.71 Å
Se ×1 at 0.6535 0.1101 0.7147; neighbours 2 Se at 2.36–2.51 Å
Se ×1 at 0.3624 0.8961 0.2932; neighbours 2 Se at 2.37–2.48 Å
Se ×1 at 0.7749 0.4291 0.0956; neighbours 4 Nb at 2.57–3.07 Å
Se ×1 at 0.2133 0.5787 0.9052; neighbours 4 Nb at 2.59–2.87 Å
Se ×1 at 0.5936 0.3094 0.7799; neighbours 1 Se at 2.36 Å, 3 Nb at 2.64–2.93 Å
Se ×1 at 0.3967 0.6948 0.2225; neighbours 1 Se at 2.37 Å, 3 Nb at 2.65–2.91 Å
Volume 91.4 Å³ per formula unit, formation energy -222 kJ/mol

NbSe4
Space group P4/mcc (No. 124), 10 atoms in the conventional cell
Cell: a = 5.856 Å, c = 6.326 Å
Nb ×2 at 0.5000 0.5000 0.7500; neighbours 8 Se at 2.68 Å
Se ×8 at 0.8429 0.6398 0.5000; neighbours 1 Se at 2.46 Å, 2 Nb at 2.68 Å
Volume 108.5 Å³ per formula unit, formation energy -294 kJ/mol

Nb3Se
Space group P6_3/mmc (No. 194), 8 atoms in the conventional cell
Cell: a = 5.645 Å, c = 4.918 Å
Nb ×6 at 0.3234 0.1617 0.7500; neighbours 2 Nb at 2.74 Å, 4 Se at 2.82–2.98 Å
Se ×2 at 0.6667 0.3333 0.2500; neighbours 12 Nb at 2.82–2.98 Å
Volume 67.9 Å³ per formula unit, formation energy -32 kJ/mol

NbSe2
Space group R3m (No. 160), 9 atoms in the conventional cell
Cell: a = 3.436 Å, c = 18.892 Å
Nb ×3 at 0.0000 0.0000 0.8497; neighbours 6 Se at 2.59 Å
Se ×3 at 0.3333 0.6667 0.0945; neighbours 3 Nb at 2.59 Å
Se ×3 at 0.6667 0.3333 0.9379; neighbours 3 Nb at 2.59 Å
Volume 64.4 Å³ per formula unit, formation energy -279 kJ/mol
Same arrangement of atoms: NbS2, WS2, MoS2, TaSe2

Nb3Se4
Space group P6_3/m (No. 176), 14 atoms in the conventional cell
Cell: a = 9.980 Å, c = 3.462 Å
Nb ×6 at 0.5130 0.8912 0.7500; neighbours 6 Se at 2.58–2.75 Å, 2 Nb at 2.89 Å
Se ×6 at 0.6604 0.7206 0.7500; neighbours 4 Nb at 2.58–2.75 Å
Se ×2 at 0.6667 0.3333 0.7500; neighbours 6 Nb at 2.69 Å
Volume 149.3 Å³ per formula unit, formation energy -697 kJ/mol
Same arrangement of atoms: V3S4, Nb3S4

Nb5Se4
Space group I4/m (No. 87), 18 atoms in the conventional cell
Cell: a = 9.853 Å, c = 3.430 Å
Nb ×8 at 0.6959 0.6273 0.0000; neighbours 5 Se at 2.60–2.67 Å, 2 Nb at 2.87 Å
Nb ×2 at 0.0000 0.0000 0.0000; neighbours 4 Se at 2.83 Å, 8 Nb at 2.87 Å
Se ×8 at 0.9436 0.7180 0.0000; neighbours 6 Nb at 2.60–2.83 Å
Volume 166.5 Å³ per formula unit, formation energy -726 kJ/mol
Same arrangement of atoms: V5S4, Ti5Se4, V5Se4

SnNb5Se8
Space group C2/m (No. 12), 28 atoms in the conventional cell
Cell: a = 18.431 Å, b = 3.415 Å, c = 9.222 Å, β = 103.01 °
Nb ×2 at 0.0000 0.0000 0.5000; neighbours 6 Se at 2.63 Å
Nb ×4 at 0.1413 0.5000 0.4970; neighbours 6 Se at 2.53–2.84 Å
Nb ×4 at 0.2123 0.5000 0.8687; neighbours 6 Se at 2.54–2.73 Å
Sn ×2 at 0.0000 0.5000 0.0000; neighbours 10 Se at 3.23–3.33 Å
Se ×4 at 0.4301 0.0000 0.2991; neighbours 4 Nb at 2.53–2.73 Å, 1 Sn at 3.30 Å
Se ×4 at 0.4166 0.5000 0.6979; neighbours 3 Nb at 2.53–2.64 Å, 2 Sn at 3.33 Å
Se ×4 at 0.3501 0.5000 0.9901; neighbours 3 Nb at 2.54–2.57 Å, 2 Sn at 3.23 Å
Se ×4 at 0.2581 0.5000 0.3414; neighbours 5 Nb at 2.71–2.84 Å
Volume 282.8 Å³ per formula unit, formation energy -1200 kJ/mol